# Relaxed crystal structure (computed, ±0.03 eV/atom)

### Sr2Ti6O13
Space group C2/m (No. 12), 42 atoms in the conventional cell
Cell: a = 14.560 Å, b = 3.884 Å, c = 9.044 Å, β = 97.74 °
Sr ×4 at 0.4493 0.0000 0.7134
Ti ×4 at 0.1221 0.0000 0.6026
Ti ×4 at 0.1643 0.0000 0.9468
Ti ×4 at 0.2473 0.0000 0.2749
O ×2 at 0.0000 0.0000 0.5000
O ×4 at 0.2422 0.0000 0.7506
O ×4 at 0.0654 0.0000 0.8014
O ×4 at 0.3008 0.0000 0.0687
O ×4 at 0.1241 0.0000 0.1237
O ×4 at 0.3775 0.0000 0.3841
O ×4 at 0.1703 0.0000 0.4182
Volume 253.4 Å³ per formula unit, formation energy -3.330 eV/atom